## Relaxed crystal structures (calculated, ±0.05 eV/atom)

Fe2H7B3C6O6
Space group P2_1/c (No. 14), 96 atoms in the conventional cell
Cell: a = 8.861 Å, b = 10.604 Å, c = 12.205 Å, β = 99.19 °
Fe ×4 at 0.3617 0.5467 0.7421; neighbours 2 H at 1.61 Å, 3 C at 1.79–1.81 Å, 2 B at 2.24–2.26 Å, 1 Fe at 2.55 Å
Fe ×4 at 0.1145 0.5106 0.8196; neighbours 3 C at 1.76–1.80 Å, 3 B at 2.05–2.08 Å, 1 Fe at 2.55 Å
B ×4 at 0.1813 0.3960 0.6981; neighbours 3 H at 1.19–1.33 Å, 1 B at 1.77 Å, 2 Fe at 2.08–2.26 Å
B ×4 at 0.0253 0.4977 0.6539; neighbours 3 H at 1.19–1.32 Å, 2 B at 1.77 Å, 1 Fe at 2.05 Å
B ×4 at 0.1325 0.6366 0.6931; neighbours 3 H at 1.19–1.33 Å, 1 B at 1.78 Å, 2 Fe at 2.07–2.24 Å
H ×4 at 0.3076 0.4286 0.6616; neighbours 1 B at 1.32 Å, 1 Fe at 1.62 Å
H ×4 at 0.2630 0.6402 0.6540; neighbours 1 B at 1.32 Å, 1 Fe at 1.61 Å
H ×4 at 0.0988 0.4165 0.5991; neighbours 2 B at 1.32 Å
H ×4 at 0.0606 0.5955 0.5961; neighbours 2 B at 1.32 Å
H ×4 at 0.1863 0.2838 0.7023; neighbours 1 B at 1.19 Å
H ×4 at 0.8941 0.4792 0.6196; neighbours 1 B at 1.19 Å
H ×4 at 0.0919 0.7433 0.6931; neighbours 1 B at 1.19 Å
C ×4 at 0.4224 0.6825 0.8251; neighbours 1 O at 1.14 Å, 1 Fe at 1.79 Å
C ×4 at 0.4596 0.4409 0.8437; neighbours 1 O at 1.14 Å, 1 Fe at 1.79 Å
C ×4 at 0.5076 0.5611 0.6541; neighbours 1 O at 1.14 Å, 1 Fe at 1.81 Å
C ×4 at 0.1425 0.6439 0.9108; neighbours 1 O at 1.14 Å, 1 Fe at 1.79 Å
C ×4 at 0.9183 0.5003 0.8288; neighbours 1 O at 1.15 Å, 1 Fe at 1.76 Å
C ×4 at 0.1687 0.3804 0.9124; neighbours 1 O at 1.14 Å, 1 Fe at 1.80 Å
O ×4 at 0.4611 0.7706 0.8752; neighbours 1 C at 1.14 Å
O ×4 at 0.5213 0.3724 0.9077; neighbours 1 C at 1.14 Å
O ×4 at 0.5983 0.5710 0.5985; neighbours 1 C at 1.14 Å
O ×4 at 0.1565 0.7318 0.9659; neighbours 1 C at 1.14 Å
O ×4 at 0.7904 0.4959 0.8350; neighbours 1 C at 1.15 Å
O ×4 at 0.1997 0.2955 0.9695; neighbours 1 C at 1.14 Å
Volume 283.0 Å³ per formula unit, formation energy -0.443 eV/atom

---

K3NaMgCr2O8
Space group C2 (No. 5), 30 atoms in the conventional cell
Cell: a = 9.776 Å, b = 6.427 Å, c = 7.527 Å, β = 90.10 °
K ×2 at 0.5000 0.3759 0.0000; neighbours 10 O at 2.71–3.46 Å
K ×4 at 0.6818 0.0336 0.6614; neighbours 8 O at 2.57–3.11 Å
Na ×2 at 0.5000 0.5171 0.5000; neighbours 6 O at 2.28–2.67 Å
Mg ×2 at 0.5000 0.8513 0.0000; neighbours 4 O at 1.97 Å
Cr ×4 at 0.6729 0.0103 0.2333; neighbours 4 O at 1.65–1.79 Å
O ×4 at 0.5586 0.7934 0.2472; neighbours 1 Cr at 1.79 Å, 1 Mg at 1.98 Å, 1 Na at 2.67 Å, 3 K at 2.90–3.31 Å
O ×4 at 0.8275 0.9470 0.3036; neighbours 1 Cr at 1.65 Å, 1 Na at 2.28 Å, 3 K at 2.67–3.10 Å
O ×4 at 0.6037 0.2193 0.3262; neighbours 1 Cr at 1.66 Å, 1 Na at 2.53 Å, 4 K at 2.84–3.04 Å
O ×4 at 0.3382 0.0344 0.9975; neighbours 1 Cr at 1.75 Å, 1 Mg at 1.97 Å, 3 K at 2.57–3.46 Å
Volume 236.4 Å³ per formula unit, formation energy -2.047 eV/atom

---

Pr2Zn17
Space group P6_3/mmc (No. 194), 38 atoms in the conventional cell
Cell: a = 9.006 Å, c = 8.806 Å
Pr ×2 at 0.0000 0.0000 0.2500; neighbours 18 Zn at 3.17–3.47 Å, 2 Pr at 4.40 Å
Pr ×2 at 0.3333 0.6667 0.7500; neighbours 20 Zn at 3.10–3.41 Å
Zn ×12 at 0.1625 0.3250 0.9805; neighbours 9 Zn at 2.56–2.87 Å, 3 Pr at 3.25–3.47 Å
Zn ×12 at 0.3298 0.9589 0.2500; neighbours 10 Zn at 2.60–2.95 Å, 2 Pr at 3.17–3.22 Å
Zn ×6 at 0.5000 0.0000 0.0000; neighbours 10 Zn at 2.60–2.75 Å, 2 Pr at 3.41 Å
Zn ×4 at 0.3333 0.6667 0.1026; neighbours 13 Zn at 2.60–2.95 Å, 1 Pr at 3.10 Å
Volume 309.2 Å³ per formula unit, formation energy -0.278 eV/atom
Same arrangement of atoms: Lu2Ni17, Mg17Ce2, Pu2Co17, Tm2Zn17

---

CsMg14GaO16
Space group Pmm2 (No. 25), 32 atoms in the conventional cell
Cell: a = 4.090 Å, b = 7.588 Å, c = 12.106 Å
Cs ×1 at 0.5000 0.5000 0.0748; neighbours 11 O at 2.71–4.06 Å
Mg ×1 at 0.5000 0.5000 0.5273; neighbours 5 O at 2.09–2.14 Å
Mg ×1 at 0.5000 0.0000 0.5434; neighbours 5 O at 1.95–2.05 Å
Mg ×2 at 0.0000 0.2413 0.9325; neighbours 5 O at 1.96–2.23 Å
Mg ×2 at 0.0000 0.2362 0.4739; neighbours 5 O at 1.97–2.11 Å
Mg ×1 at 0.0000 0.5000 0.7577; neighbours 5 O at 1.99–2.14 Å
Mg ×1 at 0.0000 0.0000 0.7032; neighbours 5 O at 1.97–2.05 Å
Mg ×1 at 0.0000 0.5000 0.3206; neighbours 5 O at 2.06–2.08 Å
Mg ×1 at 0.0000 0.0000 0.2083; neighbours 5 O at 2.05 Å
Mg ×2 at 0.5000 0.2430 0.7693; neighbours 5 O at 2.01–2.11 Å
Mg ×2 at 0.5000 0.2392 0.3075; neighbours 5 O at 1.98–2.28 Å
Ga ×1 at 0.5000 0.0000 0.0297; neighbours 5 O at 1.85–2.05 Å
O ×1 at 0.5000 0.5000 0.7044; neighbours 5 Mg at 2.10–2.14 Å
O ×1 at 0.5000 0.0000 0.7043; neighbours 5 Mg at 1.95–2.05 Å
O ×1 at 0.5000 0.5000 0.3019; neighbours 4 Mg at 1.98–2.06 Å, 1 Cs at 2.75 Å
O ×1 at 0.5000 0.0000 0.1942; neighbours 1 Ga at 1.99 Å, 4 Mg at 2.05–2.28 Å, 2 Cs at 4.06 Å
O ×2 at 0.0000 0.2376 0.7683; neighbours 5 Mg at 1.97–2.05 Å
O ×2 at 0.0000 0.2285 0.2995; neighbours 5 Mg at 2.05–2.11 Å, 2 Cs at 3.98 Å
O ×1 at 0.0000 0.5000 0.9275; neighbours 3 Mg at 1.96–2.06 Å, 2 Cs at 2.71 Å
O ×1 at 0.0000 0.0000 0.0378; neighbours 2 Ga at 2.05 Å, 3 Mg at 2.06–2.23 Å
O ×1 at 0.0000 0.5000 0.4911; neighbours 5 Mg at 2.01–2.09 Å
O ×1 at 0.0000 0.0000 0.5404; neighbours 5 Mg at 1.97–2.05 Å
O ×2 at 0.5000 0.1996 0.9413; neighbours 1 Ga at 1.85 Å, 3 Mg at 2.07–2.11 Å, 1 Cs at 2.79 Å
O ×2 at 0.5000 0.2361 0.4741; neighbours 5 Mg at 1.98–2.10 Å
Volume 375.7 Å³ per formula unit, formation energy -2.813 eV/atom